# Li2AlJO4 in Pmn2_1 (No. 31): J = V, Fe, Co and Ni (calculated, from a machine-learned potential, ±3 kJ/mol per atom)

| compound | a (Å) | b (Å) | c (Å) | volume per formula unit (Å³) | J–O distance (Å) | energy of formation (kJ/mol) |
| --- | --- | --- | --- | --- | --- | --- |
| Li2AlVO4 | 6.287 | 5.514 | 4.783 | 82.9 | 1.88 | -2076 |
| Li2AlFeO4 | 6.174 | 5.452 | 4.926 | 82.9 | 1.88 | -1925 |
| Li2AlCoO4 | 6.172 | 5.416 | 4.908 | 82.0 | 1.85 | -1777 |
| Li2AlNiO4 | 6.084 | 5.456 | 4.902 | 81.3 | 1.85 | -1690 |

---

# Li2RSiO4 in Pc (No. 7): R = Cr, Mn, Fe, Co, Ni and Cu (±0.7 kcal/mol per atom)

{"compound": "Li2CrSiO4", "a (Å)": "4.875", "b (Å)": "5.598", "c (Å)": "7.721", "β (°)": "127.5", "volume per formula unit (Å³)": "83.6", "formation energy from the elements (kcal/mol)": "-463"}
{"compound": "Li2MnSiO4", "a (Å)": "4.966", "b (Å)": "5.424", "c (Å)": "7.975", "β (°)": "128.3", "volume per formula unit (Å³)": "84.3", "formation energy from the elements (kcal/mol)": "-495"}
{"compound": "Li2FeSiO4", "a (Å)": "4.930", "b (Å)": "5.419", "c (Å)": "7.858", "β (°)": "128.3", "volume per formula unit (Å³)": "82.4", "formation energy from the elements (kcal/mol)": "-463"}
{"compound": "Li2CoSiO4", "a (Å)": "4.915", "b (Å)": "5.322", "c (Å)": "7.910", "β (°)": "128.2", "volume per formula unit (Å³)": "81.2", "formation energy from the elements (kcal/mol)": "-458"}
{"compound": "Li2NiSiO4", "a (Å)": "4.832", "b (Å)": "5.434", "c (Å)": "7.782", "β (°)": "128.0", "volume per formula unit (Å³)": "80.5", "formation energy from the elements (kcal/mol)": "-446"}
{"compound": "Li2CuSiO4", "a (Å)": "4.940", "b (Å)": "5.407", "c (Å)": "7.632", "β (°)": "127.9", "volume per formula unit (Å³)": "80.5", "formation energy from the elements (kcal/mol)": "-425"}

---

# Li2A2S3O12 in C2/c (No. 15): A = V, Fe, Co and Ni (±0.03 eV per atom)

| compound | a (Å) | b (Å) | c (Å) | β (°) | energy of formation (eV per formula unit) |
| --- | --- | --- | --- | --- | --- |
| Li2V2S3O12 | 13.065 | 8.636 | 8.676 | 116.2 | -37.24 |
| Li2Fe2S3O12 | 13.063 | 8.612 | 8.640 | 116.5 | -34.41 |
| Li2Co2S3O12 | 12.861 | 8.530 | 8.637 | 116.2 | -33.54 |
| Li2Ni2S3O12 | 12.712 | 8.431 | 8.593 | 116.1 | -33.22 |